Crystal structure (calculated, ±0.03 eV/atom)

### Li3Fe2P3O12
Space group C2 (No. 5), 160 atoms in the conventional cell
Cell: a = 16.281 Å, b = 8.703 Å, c = 16.125 Å, β = 120.18 °
Li ×4 at 0.6198 0.0811 0.4050
Li ×4 at 0.6792 0.7025 0.7714
Li ×2 at 0.5000 0.4554 0.5000
Li ×4 at 0.3515 0.0051 0.3521
Li ×4 at 0.6220 0.4190 0.9125
Li ×4 at 0.1754 0.2953 0.2629
Li ×2 at 0.5000 0.0459 0.0000
Fe ×4 at 0.4630 0.0040 0.2299
Fe ×4 at 0.8195 0.2627 0.9194
Fe ×4 at 0.4628 0.4925 0.7353
Fe ×4 at 0.3167 0.7248 0.4198
P ×4 at 0.4949 0.7567 0.3776
P ×4 at 0.2956 0.9770 0.0707
P ×4 at 0.6206 0.3018 0.7194
P ×4 at 0.4941 0.7398 0.8780
P ×4 at 0.2942 0.5233 0.5746
P ×4 at 0.1209 0.6986 0.2192
O ×4 at 0.2544 0.6023 0.4756
O ×4 at 0.3332 0.6368 0.6579
O ×4 at 0.8979 0.2009 0.8682
O ×4 at 0.5336 0.8487 0.2063
O ×4 at 0.5748 0.1295 0.2753
O ×4 at 0.4373 0.8240 0.0304
O ×4 at 0.5364 0.9076 0.3672
O ×4 at 0.3789 0.0875 0.0979
O ×4 at 0.7300 0.3215 0.7855
O ×4 at 0.7932 0.0628 0.9439
O ×4 at 0.5888 0.3754 0.6240
O ×4 at 0.7584 0.3927 0.9741
O ×4 at 0.4005 0.1262 0.2916
O ×4 at 0.3349 0.8687 0.1578
O ×4 at 0.3994 0.8020 0.3708
O ×4 at 0.5350 0.6467 0.7056
O ×4 at 0.5738 0.3650 0.7754
O ×4 at 0.4366 0.6721 0.5302
O ×4 at 0.3746 0.4104 0.5988
O ×4 at 0.5361 0.5903 0.8661
O ×4 at 0.2314 0.6762 0.2873
O ×4 at 0.2944 0.9404 0.4326
O ×4 at 0.0912 0.6214 0.1257
O ×4 at 0.3998 0.3712 0.7880
Volume 246.9 Å³ per formula unit, formation energy -2.335 eV/atom

Crystal structure (±0.03 eV per atom)

### Li2FeP2O7
Space group P-1 (No. 2), 24 atoms in the conventional cell
Cell: a = 5.228 Å, b = 6.982 Å, c = 7.620 Å, α = 70.80 °, β = 81.70 °, γ = 80.93 °
Li ×2 at 0.1815 0.7582 0.5552; neighbours 4 O at 1.89–2.02 Å
Li ×2 at 0.2525 0.7997 0.9478; neighbours 4 O at 1.89–2.07 Å
Fe ×2 at 0.7465 0.7368 0.2677; neighbours 5 O at 2.01–2.21 Å
P ×2 at 0.2236 0.0714 0.1905; neighbours 4 O at 1.50–1.63 Å
P ×2 at 0.6916 0.5717 0.7142; neighbours 4 O at 1.51–1.63 Å
O ×2 at 0.0563 0.8889 0.7372; neighbours 1 P at 1.50 Å, 2 Li at 1.89–1.91 Å
O ×2 at 0.3730 0.2678 0.1666; neighbours 2 P at 1.63 Å, 1 Li at 2.07 Å
O ×2 at 0.5764 0.4728 0.3024; neighbours 1 P at 1.51 Å, 1 Li at 2.00 Å, 1 Fe at 2.09 Å
O ×2 at 0.6290 0.1095 0.6781; neighbours 1 P at 1.51 Å, 1 Li at 1.92 Å, 1 Fe at 2.14 Å
O ×2 at 0.8648 0.3918 0.8252; neighbours 1 P at 1.51 Å, 1 Li at 1.89 Å, 1 Fe at 2.21 Å
O ×2 at 0.7536 0.9365 0.0079; neighbours 1 P at 1.52 Å, 1 Li at 1.97 Å, 1 Fe at 2.01 Å
O ×2 at 0.1657 0.3167 0.4709; neighbours 1 P at 1.52 Å, 1 Fe at 2.01 Å, 1 Li at 2.02 Å
Volume 129.0 Å³ per formula unit, formation energy -29.52 eV per formula unit